## Crystal structures (computed, from a machine-learned potential, ±1.2 kcal/mol per atom)

### LiV6O11F
Space group Cm (No. 8), 38 atoms in the conventional cell
Cell: a = 7.724 Å, b = 6.286 Å, c = 8.547 Å, β = 91.95 °
Li ×2 at 0.2043 0.5000 0.6195; neighbours 4 O at 1.65–1.94 Å
V ×2 at 0.4774 0.5000 0.0147; neighbours 5 O at 1.65–2.04 Å, 1 F at 2.05 Å, 1 V at 2.72 Å
V ×2 at 0.5151 0.5000 0.3326; neighbours 6 O at 1.85–2.04 Å, 2 V at 2.72–2.85 Å
V ×2 at 0.5143 0.5000 0.6656; neighbours 5 O at 1.82–2.21 Å, 1 F at 1.95 Å, 1 V at 2.85 Å
V ×2 at 0.9183 0.5000 0.1657; neighbours 5 O at 1.76–1.94 Å, 1 V at 2.86 Å
V ×2 at 0.0719 0.5000 0.8507; neighbours 5 O at 1.78–1.97 Å
V ×2 at 0.9216 0.5000 0.5006; neighbours 5 O at 1.70–1.98 Å, 1 V at 2.86 Å
O ×2 at 0.3341 0.5000 0.1537; neighbours 2 V at 1.65–2.04 Å
O ×2 at 0.3643 0.5000 0.4961; neighbours 1 Li at 1.65 Å, 2 V at 1.82–1.85 Å
O ×2 at 0.3014 0.5000 0.8324; neighbours 3 V at 1.78–2.21 Å, 1 Li at 1.94 Å
O ×4 at 0.9983 0.6897 0.0048; neighbours 3 V at 1.88–1.96 Å
O ×4 at 0.9845 0.6878 0.3340; neighbours 3 V at 1.92–1.98 Å
O ×4 at 0.0166 0.6853 0.6701; neighbours 1 Li at 1.92 Å, 3 V at 1.97 Å
O ×2 at 0.6905 0.5000 0.1627; neighbours 3 V at 1.76–2.04 Å
O ×2 at 0.7013 0.5000 0.5072; neighbours 3 V at 1.70–2.04 Å
F ×2 at 0.6663 0.5000 0.8519; neighbours 2 V at 1.95–2.05 Å
Volume 207.3 Å³ per formula unit, formation energy −1064 kcal/mol

---

### Fe10O9F11
Space group Pm (No. 6), 30 atoms in the conventional cell
Cell: a = 4.619 Å, b = 15.233 Å, c = 4.636 Å, β = 92.99 °
Fe ×2 at 0.0111 0.8985 0.0123; neighbours 2 O at 1.88–1.90 Å, 4 F at 2.02 Å
Fe ×2 at 0.9651 0.3077 0.9869; neighbours 2 O at 1.85–1.87 Å, 4 F at 2.01–2.09 Å
Fe ×1 at 0.9493 0.5000 0.0033; neighbours 3 O at 1.87–1.90 Å, 3 F at 2.01–2.17 Å
Fe ×1 at 0.5057 0.0000 0.5074; neighbours 4 O at 1.99 Å, 2 F at 2.05 Å
Fe ×2 at 0.5380 0.3983 0.4921; neighbours 3 O at 1.89 Å, 3 F at 2.09–2.15 Å
Fe ×2 at 0.5141 0.1912 0.5218; neighbours 3 O at 1.89–1.93 Å, 3 F at 2.06–2.18 Å
O ×2 at 0.7979 0.3996 0.1871; neighbours 3 Fe at 1.87–1.90 Å
O ×2 at 0.7121 0.9018 0.7151; neighbours 3 Fe at 1.89–1.99 Å
O ×2 at 0.6886 0.2966 0.6846; neighbours 3 Fe at 1.85–1.93 Å
O ×1 at 0.6893 0.5000 0.6811; neighbours 3 Fe at 1.87–1.89 Å
O ×2 at 0.3045 0.8996 0.3099; neighbours 3 Fe at 1.88–1.99 Å
F ×1 at 0.8137 0.0000 0.2060; neighbours 3 Fe at 2.03–2.05 Å
F ×2 at 0.8053 0.2025 0.1979; neighbours 3 Fe at 2.02–2.07 Å
F ×2 at 0.2930 0.2985 0.2899; neighbours 3 Fe at 2.02–2.18 Å
F ×1 at 0.2966 0.5000 0.2844; neighbours 3 Fe at 2.01–2.11 Å
F ×1 at 0.2054 0.0000 0.8177; neighbours 3 Fe at 2.02–2.05 Å
F ×2 at 0.1952 0.4002 0.7894; neighbours 3 Fe at 2.01–2.17 Å
F ×2 at 0.1952 0.2038 0.8123; neighbours 3 Fe at 2.02–2.09 Å
Volume 325.8 Å³ per formula unit, formation energy −1461 kcal/mol

---

### Li3BiS3
Space group R3c (No. 161), 42 atoms in the conventional cell
Cell: a = 10.760 Å, c = 8.134 Å
Li ×18 at 0.0487 0.3224 0.4222; neighbours 4 S at 2.38–2.49 Å
Bi ×6 at 0.0000 0.0000 0.5172; neighbours 3 S at 2.55 Å
S ×18 at 0.7924 0.2184 0.5001; neighbours 4 Li at 2.38–2.49 Å, 1 Bi at 2.55 Å
Volume 135.9 Å³ per formula unit, formation energy −171 kcal/mol

---

### Li5SbS
Space group Pmmn (No. 59), 14 atoms in the conventional cell, origin choice 2
Cell: a = 4.487 Å, b = 5.863 Å, c = 8.988 Å
Li ×4 at 0.2500 0.4945 0.8934; neighbours 3 S at 2.42–2.66 Å, 1 Sb at 2.85 Å
Li ×4 at 0.7500 0.4949 0.6812; neighbours 1 S at 2.40 Å, 3 Li at 2.66–2.86 Å, 3 Sb at 2.75–3.09 Å
Li ×2 at 0.7500 0.7500 0.4361; neighbours 6 Li at 2.66–2.86 Å, 4 Sb at 2.80–2.98 Å
Sb ×2 at 0.2500 0.7500 0.6234; neighbours 12 Li at 2.75–3.09 Å
S ×2 at 0.7500 0.2500 0.8948; neighbours 8 Li at 2.40–2.66 Å
Volume 118.2 Å³ per formula unit, formation energy −166 kcal/mol

---

### Li5Ni5Fe2O12
Space group P1 (No. 1), 24 atoms in the conventional cell
Cell: a = 4.974 Å, b = 5.002 Å, c = 9.619 Å, α = 85.28 °, β = 79.53 °, γ = 60.59 °
Li ×1 at 0.3253 0.8540 0.2490; neighbours 6 O at 1.99–2.29 Å
Li ×1 at 0.1729 0.1468 0.7551; neighbours 6 O at 2.03–2.22 Å
Li ×1 at 0.8229 0.8580 0.7517; neighbours 6 O at 1.99–2.34 Å
Li ×1 at 0.6760 0.1572 0.2445; neighbours 6 O at 2.03–2.23 Å
Li ×1 at 0.0848 0.8320 0.0006; neighbours 6 O at 2.06–2.10 Å
Fe ×1 at 0.7504 0.5008 0.0004; neighbours 6 O at 1.98–2.03 Å
Fe ×1 at 0.2507 0.5110 0.4989; neighbours 6 O at 1.97–2.06 Å
Ni ×1 at 0.9138 0.1706 0.4991; neighbours 6 O at 1.87–2.11 Å
Ni ×1 at 0.4949 0.5018 0.7543; neighbours 6 O at 2.02–2.10 Å
Ni ×1 at 0.9982 0.5073 0.2467; neighbours 6 O at 2.02–2.12 Å
Ni ×1 at 0.5782 0.8374 0.5001; neighbours 6 O at 2.04–2.09 Å
Ni ×1 at 0.4213 0.1576 0.0004; neighbours 6 O at 1.88–1.94 Å
O ×1 at 0.7602 0.1771 0.8850; neighbours 2 Ni at 1.88–2.03 Å, 3 Li at 2.00–2.14 Å, 1 Fe at 2.01 Å
O ×1 at 0.0621 0.1782 0.1155; neighbours 2 Ni at 1.88–2.02 Å, 1 Fe at 2.03 Å, 3 Li at 2.04–2.13 Å
O ×1 at 0.6220 0.5037 0.3747; neighbours 1 Fe at 1.99 Å, 3 Ni at 2.04–2.06 Å, 2 Li at 2.10 Å
O ×1 at 0.8765 0.4817 0.6155; neighbours 3 Ni at 1.91–2.08 Å, 1 Fe at 2.06 Å, 2 Li at 2.17–2.26 Å
O ×1 at 0.4755 0.8343 0.8823; neighbours 2 Ni at 1.93–2.10 Å, 1 Fe at 1.99 Å, 3 Li at 1.99–2.07 Å
O ×1 at 0.6916 0.8396 0.1176; neighbours 2 Ni at 1.94–2.12 Å, 1 Fe at 1.98 Å, 3 Li at 1.99–2.06 Å
O ×1 at 0.2566 0.1841 0.3868; neighbours 3 Ni at 1.87–2.09 Å, 1 Fe at 2.02 Å, 2 Li at 2.06–2.23 Å
O ×1 at 0.5600 0.1781 0.6127; neighbours 3 Ni at 1.88–2.07 Å, 1 Fe at 2.03 Å, 2 Li at 2.07–2.22 Å
O ×1 at 0.1524 0.4578 0.8854; neighbours 2 Ni at 1.89–2.02 Å, 1 Fe at 2.02 Å, 3 Li at 2.03–2.34 Å
O ×1 at 0.3860 0.4638 0.1158; neighbours 2 Ni at 1.89–2.03 Å, 1 Fe at 2.03 Å, 3 Li at 2.03–2.29 Å
O ×1 at 0.9588 0.8436 0.3818; neighbours 3 Ni at 1.96–2.12 Å, 1 Fe at 2.01 Å, 2 Li at 2.05–2.09 Å
O ×1 at 0.2091 0.8234 0.6264; neighbours 1 Fe at 1.97 Å, 2 Li at 2.01–2.04 Å, 3 Ni at 2.04–2.11 Å
Volume 205.0 Å³ per formula unit, formation energy −902 kcal/mol

---

### LiBa2TbSnO6
Space group Immm (No. 71), 22 atoms in the conventional cell
Cell: a = 5.941 Å, b = 5.985 Å, c = 8.965 Å
Ba ×4 at 0.0000 0.5000 0.7893; neighbours 12 O at 2.88–3.30 Å
Li ×2 at 0.5000 0.0000 0.0000; neighbours 4 O at 2.04 Å
Tb ×2 at 0.5000 0.5000 0.0000; neighbours 6 O at 2.19–2.35 Å
Sn ×2 at 0.5000 0.5000 0.5000; neighbours 6 O at 2.03–2.13 Å
O ×8 at 0.2483 0.2323 0.0000; neighbours 1 Sn at 2.03 Å, 1 Li at 2.04 Å, 1 Tb at 2.19 Å, 4 Ba at 2.88–3.30 Å
O ×4 at 0.0000 0.0000 0.7619; neighbours 1 Sn at 2.13 Å, 1 Tb at 2.35 Å, 4 Ba at 3.00 Å
Volume 159.4 Å³ per formula unit, formation energy −708 kcal/mol

---

### Ca3Ni2V3O12
Space group P1 (No. 1), 80 atoms in the conventional cell
Cell: a = 10.683 Å, b = 10.686 Å, c = 10.686 Å, α = 109.73 °, β = 109.15 °, γ = 109.52 °
Ca: neighbours 8 O at 2.34–2.59 Å
V: neighbours 4 O at 1.71–1.80 Å
Ni: neighbours 6 O at 2.01–2.11 Å
O: neighbours 1 V at 1.71–1.80 Å, 1 Ni at 2.01–2.11 Å, 2 Ca at 2.34–2.59 Å
Volume 234.8 Å³ per formula unit, formation energy −1209 kcal/mol

---

### ZrRhBi
Space group F-43m (No. 216), 12 atoms in the conventional cell
Cell: a = 6.543 Å
Zr ×4 at 0.0000 0.0000 0.0000; neighbours 4 Bi at 2.83 Å, 4 Rh at 2.83 Å
Bi ×4 at 0.7500 0.7500 0.7500; neighbours 4 Zr at 2.83 Å, 6 Rh at 3.27 Å
Rh ×4 at 0.2500 0.7500 0.7500; neighbours 4 Zr at 2.83 Å, 6 Bi at 3.27 Å
Volume 70.0 Å³ per formula unit, formation energy 1 kcal/mol
Same arrangement of atoms: MgNiSb, VFeSb, HfNiSb, LiVBi